Crystal structures (computed, ±0.05 eV per atom)

### Mg20NdNi2
Space group Fd-3m (No. 227), 184 atoms in the conventional cell, origin choice 2
Cell: a = 15.788 Å
Nd ×8 at 0.3750 0.3750 0.3750
Mg ×96 at 0.6918 0.0582 0.9220
Mg ×16 at 0.5000 0.0000 0.0000
Mg ×48 at 0.3750 0.3750 0.0091
Ni ×16 at 0.0000 0.0000 0.0000
Volume 491.9 Å³ per formula unit, formation energy -1.43 eV per formula unit

---

### MgNdNi4
Space group F-43m (No. 216), 24 atoms in the conventional cell
Cell: a = 7.050 Å
Nd ×4 at 0.0000 0.5000 0.0000
Mg ×4 at 0.2500 0.7500 0.2500
Ni ×16 at 0.1236 0.1236 0.1236
Volume 87.6 Å³ per formula unit, formation energy -2.00 eV per formula unit

---

### MgNd2PtO6
Space group P2_1/c (No. 14), 20 atoms in the conventional cell
Cell: a = 5.432 Å, b = 5.669 Å, c = 9.445 Å, β = 124.84 °
Nd ×4 at 0.2354 0.4387 0.2503
Mg ×2 at 0.5000 0.0000 0.5000
Pt ×2 at 0.0000 0.0000 0.0000
O ×4 at 0.3456 0.0306 0.2485
O ×4 at 0.8571 0.7033 0.0507
O ×4 at 0.7494 0.1988 0.0499
Volume 119.3 Å³ per formula unit, formation energy -27.88 eV per formula unit